# Crystal structures (computed, ±0.7 kcal/mol per atom)

Li2MnNb3O8
Space group P6_3mc (No. 186), 28 atoms in the conventional cell
Cell: a = 6.003 Å, c = 10.112 Å
Li ×2 at 0.6667 0.3333 0.3935; neighbours 4 O at 1.94 Å
Li ×2 at 0.0000 0.0000 0.4946; neighbours 4 O at 1.81–1.98 Å
Mn ×2 at 0.6667 0.3333 0.0001; neighbours 6 O at 2.13–2.32 Å
Nb ×6 at 0.8234 0.6469 0.7147; neighbours 6 O at 2.03–2.10 Å, 2 Nb at 2.82 Å
O ×6 at 0.8436 0.6871 0.1055; neighbours 1 Li at 1.98 Å, 2 Nb at 2.06 Å, 1 Mn at 2.13 Å
O ×6 at 0.5115 0.4885 0.8349; neighbours 1 Li at 1.94 Å, 2 Nb at 2.03 Å, 1 Mn at 2.32 Å
O ×2 at 0.6667 0.3333 0.5849; neighbours 1 Li at 1.94 Å, 3 Nb at 2.09 Å
O ×2 at 0.0000 0.0000 0.8154; neighbours 1 Li at 1.81 Å, 3 Nb at 2.10 Å
Volume 157.8 Å³ per formula unit, formation energy -811 kcal/mol

KS
Space group P4/mmm (No. 123), 2 atoms in the conventional cell
Cell: a = 3.307 Å, c = 4.380 Å
K ×1 at 0.0000 0.0000 0.0000; neighbours 8 S at 3.20 Å
S ×1 at 0.5000 0.5000 0.5000; neighbours 8 K at 3.20 Å
Volume 47.9 Å³ per formula unit, formation energy -31 kcal/mol